Crystal structures (computed, ±0.05 eV per atom)

Li3V2H2P4O16
Space group P1 (No. 1), 27 atoms in the conventional cell
Cell: a = 4.787 Å, b = 7.436 Å, c = 7.900 Å, α = 89.17 °, β = 89.25 °, γ = 75.42 °
Li ×1 at 0.3836 0.1575 0.8689; neighbours 5 O at 1.88–2.35 Å
Li ×1 at 0.6020 0.8436 0.1294; neighbours 5 O at 1.95–2.29 Å
Li ×1 at 0.9160 0.6407 0.6281; neighbours 5 O at 1.95–2.12 Å
V ×1 at 0.4938 0.0008 0.4966; neighbours 6 O at 1.83–2.03 Å
V ×1 at 0.9998 0.5014 0.0044; neighbours 6 O at 1.94–2.08 Å
P ×1 at 0.1281 0.7373 0.3480; neighbours 4 O at 1.50–1.58 Å
P ×1 at 0.3707 0.7672 0.8447; neighbours 4 O at 1.52–1.54 Å
P ×1 at 0.6278 0.2420 0.1606; neighbours 4 O at 1.50–1.58 Å
P ×1 at 0.8721 0.2562 0.6535; neighbours 4 O at 1.51–1.55 Å
H ×1 at 0.5395 0.4785 0.5089; neighbours 1 O at 1.03 Å
H ×1 at 0.9616 0.0180 0.0165; neighbours 1 O at 1.02 Å
O ×1 at 0.1318 0.1360 0.5541; neighbours 1 P at 1.55 Å, 1 V at 1.83 Å
O ×1 at 0.0182 0.6971 0.1774; neighbours 1 P at 1.51 Å, 1 V at 2.03 Å, 1 Li at 2.05 Å
O ×1 at 0.1510 0.6500 0.8253; neighbours 1 P at 1.54 Å, 1 Li at 1.95 Å, 1 V at 2.02 Å
O ×1 at 0.2451 0.5692 0.4563; neighbours 1 P at 1.50 Å, 1 Li at 2.04 Å
O ×1 at 0.3755 0.3353 0.0477; neighbours 1 P at 1.52 Å, 1 V at 1.94 Å, 1 Li at 1.94 Å
O ×1 at 0.5319 0.1863 0.3331; neighbours 1 P at 1.52 Å, 1 V at 1.92 Å
O ×1 at 0.2479 0.9498 0.9343; neighbours 1 P at 1.52 Å, 2 Li at 1.88–2.29 Å
O ×1 at 0.3401 0.8633 0.3242; neighbours 1 P at 1.55 Å, 1 Li at 1.96 Å, 1 V at 1.97 Å
O ×1 at 0.6473 0.1434 0.6752; neighbours 1 P at 1.53 Å, 1 Li at 1.96 Å, 1 V at 2.03 Å
O ×1 at 0.7567 0.0537 0.0655; neighbours 1 H at 1.02 Å, 1 P at 1.58 Å, 2 Li at 1.95–2.35 Å
O ×1 at 0.4915 0.8057 0.6701; neighbours 1 P at 1.54 Å, 1 V at 1.98 Å, 1 Li at 2.12 Å
O ×1 at 0.6196 0.6582 0.9550; neighbours 1 P at 1.53 Å, 1 V at 1.94 Å, 1 Li at 1.95 Å
O ×1 at 0.7472 0.4388 0.5545; neighbours 1 H at 1.03 Å, 1 P at 1.54 Å, 1 Li at 1.97 Å
O ×1 at 0.8423 0.3579 0.1739; neighbours 1 P at 1.50 Å, 1 V at 1.96 Å
O ×1 at 0.9836 0.3099 0.8182; neighbours 1 P at 1.51 Å, 1 Li at 2.01 Å, 1 V at 2.08 Å
O ×1 at 0.8596 0.8578 0.4488; neighbours 1 P at 1.58 Å, 1 V at 1.84 Å, 1 Li at 2.10 Å
Volume 272.1 Å³ per formula unit, formation energy -65.36 eV per formula unit

---

LiVHP2O8
Space group Pc (No. 7), 26 atoms in the conventional cell
Cell: a = 4.784 Å, b = 7.850 Å, c = 7.669 Å, β = 112.13 °
Li ×2 at 0.4499 0.8711 0.8587; neighbours 5 O at 1.88–2.10 Å
V ×2 at 0.5073 0.2555 0.9939; neighbours 6 O at 1.75–2.03 Å
P ×2 at 0.1289 0.4118 0.2546; neighbours 4 O at 1.51–1.55 Å
P ×2 at 0.8660 0.9111 0.2375; neighbours 4 O at 1.49–1.60 Å
H ×2 at 0.0230 0.2683 0.4806; neighbours 1 O at 1.01 Å
O ×2 at 0.7166 0.1874 0.8626; neighbours 1 P at 1.60 Å, 1 V at 1.75 Å
O ×2 at 0.2661 0.5862 0.3108; neighbours 1 P at 1.51 Å, 1 V at 1.90 Å
O ×2 at 0.1994 0.9288 0.3653; neighbours 1 P at 1.53 Å, 1 Li at 1.99 Å, 1 V at 2.03 Å
O ×2 at 0.1858 0.3056 0.4354; neighbours 1 H at 1.01 Å, 1 P at 1.55 Å, 1 Li at 2.10 Å
O ×2 at 0.2959 0.6939 0.6549; neighbours 1 P at 1.54 Å, 1 V at 1.91 Å, 1 Li at 2.01 Å
O ×2 at 0.8078 0.8144 0.0604; neighbours 1 P at 1.49 Å, 1 Li at 1.88 Å
O ×2 at 0.7979 0.4263 0.1284; neighbours 1 P at 1.52 Å, 1 V at 1.93 Å
O ×2 at 0.7073 0.0838 0.1987; neighbours 1 P at 1.53 Å, 1 V at 2.02 Å, 1 Li at 2.07 Å
Volume 133.4 Å³ per formula unit, formation energy -30.63 eV per formula unit

---

LiV3H4P2O12
Space group P2_1/c (No. 14), 88 atoms in the conventional cell
Cell: a = 7.319 Å, b = 10.283 Å, c = 12.792 Å, β = 116.11 °
Li ×4 at 0.2071 0.3894 0.8321; neighbours 4 O at 1.99–2.14 Å
V ×4 at 0.5312 0.7782 0.9546; neighbours 6 O at 1.93–2.10 Å
V ×4 at 0.0029 0.2395 0.9565; neighbours 6 O at 1.95–2.09 Å
V ×4 at 0.7550 0.4305 0.7619; neighbours 6 O at 1.91–2.13 Å
P ×4 at 0.5279 0.1838 0.8063; neighbours 4 O at 1.52–1.56 Å
P ×4 at 0.0720 0.6804 0.8213; neighbours 4 O at 1.52–1.58 Å
H ×4 at 0.7494 0.3921 0.9625; neighbours 1 O at 0.97 Å
H ×4 at 0.7725 0.9521 0.9340; neighbours 1 O at 0.97 Å
H ×4 at 0.7335 0.5898 0.9405; neighbours 1 O at 0.97 Å
H ×4 at 0.2871 0.9785 0.9427; neighbours 1 O at 0.98 Å
O ×4 at 0.7483 0.6448 0.0053; neighbours 1 H at 0.97 Å, 2 V at 1.98–2.05 Å, 1 Li at 1.99 Å
O ×4 at 0.2176 0.1060 0.0037; neighbours 1 H at 0.97 Å, 2 V at 1.97–2.05 Å
O ×4 at 0.8435 0.3988 0.9277; neighbours 1 H at 0.97 Å, 2 V at 1.95 Å
O ×4 at 0.7438 0.1394 0.8900; neighbours 1 P at 1.54 Å, 1 V at 1.99 Å
O ×4 at 0.4196 0.2401 0.8749; neighbours 1 P at 1.53 Å, 1 V at 2.06 Å, 1 Li at 2.08 Å
O ×4 at 0.3509 0.9261 0.9040; neighbours 1 H at 0.98 Å, 2 V at 1.91–1.93 Å
O ×4 at 0.2978 0.6599 0.9061; neighbours 1 P at 1.54 Å, 1 V at 1.96 Å
O ×4 at 0.9600 0.7540 0.8783; neighbours 1 P at 1.52 Å, 1 V at 2.01 Å
O ×4 at 0.4684 0.7916 0.7783; neighbours 1 P at 1.56 Å, 2 V at 2.06–2.10 Å
O ×4 at 0.5834 0.5685 0.7699; neighbours 1 P at 1.52 Å, 1 V at 1.93 Å
O ×4 at 0.9516 0.2698 0.7839; neighbours 1 P at 1.58 Å, 1 Li at 2.09 Å, 2 V at 2.09–2.13 Å
O ×4 at 0.9898 0.5444 0.7773; neighbours 1 P at 1.53 Å, 1 V at 2.02 Å, 1 Li at 2.14 Å
Volume 216.1 Å³ per formula unit, formation energy -48.50 eV per formula unit

---

LiVHPO5
Space group P-1 (No. 2), 18 atoms in the conventional cell
Cell: a = 5.333 Å, b = 6.094 Å, c = 6.464 Å, α = 104.38 °, β = 103.97 °, γ = 103.98 °
Li ×1 at 0.0000 0.0000 0.5000; neighbours 4 O at 1.96–2.15 Å
Li ×1 at 0.0000 0.0000 0.0000; neighbours 4 O at 2.01–2.04 Å
V ×2 at 0.7597 0.3831 0.2726; neighbours 6 O at 1.90–2.10 Å
P ×2 at 0.3471 0.5519 0.2315; neighbours 4 O at 1.52–1.55 Å
H ×2 at 0.6608 0.9461 0.1632; neighbours 1 O at 0.97 Å
O ×2 at 0.6539 0.6789 0.3613; neighbours 1 P at 1.54 Å, 1 V at 2.01 Å, 1 Li at 2.15 Å
O ×2 at 0.2566 0.6507 0.0425; neighbours 1 P at 1.52 Å, 1 V at 1.97 Å
O ×2 at 0.8223 0.0841 0.2420; neighbours 1 H at 0.97 Å, 1 V at 1.90 Å, 2 Li at 1.96–2.04 Å
O ×2 at 0.8316 0.4134 0.6135; neighbours 1 P at 1.55 Å, 2 V at 2.07–2.10 Å
O ×2 at 0.6656 0.7114 0.8461; neighbours 1 P at 1.54 Å, 1 Li at 2.01 Å, 1 V at 2.09 Å
Volume 93.5 Å³ per formula unit, formation energy -20.91 eV per formula unit

---

LiV2H2P4O16
Space group P1 (No. 1), 75 atoms in the conventional cell
Cell: a = 7.202 Å, b = 9.146 Å, c = 12.352 Å, α = 96.96 °, β = 100.66 °, γ = 97.39 °
Li: neighbours 5 O at 1.85–2.14 Å
V: neighbours 6 O at 1.77–2.14 Å
P: neighbours 4 O at 1.47–1.60 Å
H: neighbours 1 O at 1.00–1.02 Å
O: neighbours 1 P at 1.47–1.60 Å, 0 to 1 V at 1.77–2.14 Å, 0 to 1 Li at 1.85–2.14 Å, 0 to 1 H at 1.00–1.02 Å
Volume 261.4 Å³ per formula unit, formation energy -56.14 eV per formula unit

---

Li2VHPO5
Space group P-1 (No. 2), 20 atoms in the conventional cell
Cell: a = 5.281 Å, b = 5.474 Å, c = 7.497 Å, α = 110.18 °, β = 107.45 °, γ = 95.38 °
Li ×2 at 0.3238 0.6883 0.8409; neighbours 6 O at 1.96–2.42 Å
Li ×2 at 0.9248 0.2977 0.6857; neighbours 4 O at 1.92–2.13 Å
V ×1 at 0.0000 0.0000 0.0000; neighbours 6 O at 2.12–2.15 Å
V ×1 at 0.5000 0.5000 0.5000; neighbours 6 O at 2.16 Å
P ×2 at 0.5679 0.8685 0.2404; neighbours 4 O at 1.53–1.54 Å
H ×2 at 0.0309 0.2777 0.3639; neighbours 1 O at 0.97 Å
O ×2 at 0.9062 0.6594 0.7243; neighbours 1 H at 0.97 Å, 2 Li at 1.92–2.08 Å, 2 V at 2.13–2.16 Å
O ×2 at 0.6729 0.1597 0.3976; neighbours 1 P at 1.54 Å, 2 Li at 1.99–2.22 Å, 1 V at 2.16 Å
O ×2 at 0.3177 0.3246 0.6636; neighbours 1 P at 1.54 Å, 2 Li at 1.97–2.13 Å, 1 V at 2.17 Å
O ×2 at 0.6732 0.8409 0.0662; neighbours 1 P at 1.53 Å, 2 Li at 1.96–2.42 Å, 1 V at 2.12 Å
O ×2 at 0.2570 0.7965 0.1528; neighbours 1 P at 1.53 Å, 2 Li at 1.92–2.35 Å, 1 V at 2.15 Å
Volume 94.7 Å³ per formula unit, formation energy -23.19 eV per formula unit

---

Li2V3H4P4O19
Space group Pc (No. 7), 64 atoms in the conventional cell
Cell: a = 10.422 Å, b = 9.081 Å, c = 8.687 Å, β = 114.42 °
Li ×2 at 0.0115 0.5339 0.7532; neighbours 5 O at 2.05–2.21 Å
Li ×2 at 0.5505 0.7511 0.7092; neighbours 4 O at 2.14–2.22 Å
V ×2 at 0.2290 0.7538 0.8841; neighbours 6 O at 1.62–2.22 Å
V ×2 at 0.5082 0.2639 0.7891; neighbours 6 O at 1.65–2.20 Å
V ×2 at 0.8289 0.7601 0.6527; neighbours 6 O at 1.61–2.21 Å
P ×2 at 0.2323 0.0557 0.6943; neighbours 4 O at 1.51–1.58 Å
P ×2 at 0.2652 0.5132 0.6338; neighbours 4 O at 1.51–1.59 Å
P ×2 at 0.7451 0.4924 0.8605; neighbours 4 O at 1.51–1.59 Å
P ×2 at 0.7448 0.0411 0.8140; neighbours 4 O at 1.51–1.56 Å
H ×2 at 0.1162 0.0800 0.8452; neighbours 1 O at 0.97 Å
H ×2 at 0.3512 0.3983 0.9598; neighbours 1 O at 0.99 Å
H ×2 at 0.6502 0.4019 0.5247; neighbours 1 O at 0.98 Å
H ×2 at 0.8447 0.0800 0.6466; neighbours 1 O at 0.98 Å
O ×2 at 0.9968 0.7761 0.7566; neighbours 2 V at 1.61–2.22 Å, 1 Li at 2.21 Å
O ×2 at 0.1148 0.1241 0.7423; neighbours 1 H at 0.97 Å, 1 P at 1.58 Å
O ×2 at 0.1780 0.6047 0.7002; neighbours 1 P at 1.51 Å, 1 V at 1.99 Å, 1 Li at 2.07 Å
O ×2 at 0.1659 0.4206 0.4871; neighbours 1 P at 1.52 Å, 1 Li at 2.05 Å, 1 V at 2.06 Å
O ×2 at 0.2390 0.8904 0.7214; neighbours 1 P at 1.52 Å, 1 V at 1.92 Å
O ×2 at 0.1870 0.0864 0.5070; neighbours 1 P at 1.52 Å, 1 V at 1.96 Å
O ×2 at 0.3706 0.4216 0.7775; neighbours 1 P at 1.52 Å, 1 V at 2.00 Å
O ×2 at 0.3723 0.1268 0.8013; neighbours 1 P at 1.51 Å, 1 V at 1.92 Å
O ×2 at 0.3557 0.6213 0.5741; neighbours 1 H at 0.99 Å, 1 P at 1.59 Å, 1 Li at 2.22 Å
O ×2 at 0.3925 0.2722 0.5122; neighbours 2 V at 1.62–2.20 Å
O ×2 at 0.6034 0.2811 0.9940; neighbours 2 V at 1.65–2.21 Å, 1 Li at 2.18 Å
O ×2 at 0.6655 0.6135 0.9215; neighbours 1 H at 0.98 Å, 1 P at 1.59 Å, 1 Li at 2.14 Å
O ×2 at 0.5958 0.0994 0.7283; neighbours 1 P at 1.51 Å, 1 V at 1.93 Å
O ×2 at 0.6312 0.4010 0.7252; neighbours 1 P at 1.53 Å, 1 V at 2.02 Å
O ×2 at 0.8048 0.0683 0.0037; neighbours 1 P at 1.52 Å, 1 V at 1.97 Å
O ×2 at 0.7408 0.8756 0.7762; neighbours 1 P at 1.54 Å, 1 V at 1.98 Å, 1 Li at 2.14 Å
O ×2 at 0.8472 0.4005 0.0043; neighbours 1 P at 1.51 Å, 1 V at 2.01 Å, 1 Li at 2.21 Å
O ×2 at 0.8266 0.5798 0.7832; neighbours 1 P at 1.51 Å, 1 V at 2.00 Å, 1 Li at 2.09 Å
O ×2 at 0.8473 0.1217 0.7518; neighbours 1 H at 0.98 Å, 1 P at 1.56 Å
Volume 374.3 Å³ per formula unit, formation energy -72.44 eV per formula unit

---

Li3V2H2P4O16
Space group P2_1 (No. 4), 54 atoms in the conventional cell
Cell: a = 7.766 Å, b = 7.924 Å, c = 9.614 Å, β = 112.61 °
Li ×2 at 0.9054 0.8756 0.2825; neighbours 5 O at 1.96–2.13 Å
Li ×2 at 0.3984 0.6332 0.2739; neighbours 5 O at 1.91–2.15 Å
Li ×2 at 0.5936 0.1256 0.2309; neighbours 5 O at 1.90–2.37 Å
V ×2 at 0.7659 0.4960 0.2502; neighbours 6 O at 1.74–2.03 Å
V ×2 at 0.2457 0.0059 0.2475; neighbours 6 O at 1.92–2.05 Å
P ×2 at 0.9826 0.1550 0.4343; neighbours 4 O at 1.52–1.55 Å
P ×2 at 0.4931 0.3498 0.4301; neighbours 4 O at 1.51–1.56 Å
P ×2 at 0.0162 0.6537 0.0705; neighbours 4 O at 1.50–1.62 Å
P ×2 at 0.5082 0.8350 0.0618; neighbours 4 O at 1.52–1.56 Å
H ×2 at 0.2705 0.4858 0.4827; neighbours 1 O at 1.00 Å
H ×2 at 0.2655 0.4799 0.9920; neighbours 1 O at 1.03 Å
O ×2 at 0.8054 0.0533 0.4000; neighbours 1 P at 1.52 Å, 2 Li at 1.90–2.13 Å
O ×2 at 0.8967 0.6726 0.3955; neighbours 1 P at 1.55 Å, 1 Li at 1.96 Å, 1 V at 1.96 Å
O ×2 at 0.9338 0.3345 0.3738; neighbours 1 P at 1.53 Å, 1 V at 1.89 Å
O ×2 at 0.0946 0.0603 0.3590; neighbours 1 P at 1.53 Å, 1 V at 1.92 Å, 1 Li at 2.00 Å
O ×2 at 0.3114 0.4525 0.3993; neighbours 1 H at 1.00 Å, 1 P at 1.56 Å, 1 Li at 2.14 Å
O ×2 at 0.3959 0.8303 0.4009; neighbours 1 P at 1.53 Å, 1 Li at 1.99 Å, 1 V at 2.04 Å
O ×2 at 0.4458 0.1814 0.3509; neighbours 1 P at 1.51 Å, 1 Li at 1.97 Å, 1 V at 2.04 Å
O ×2 at 0.5991 0.4595 0.3571; neighbours 1 P at 1.54 Å, 1 V at 1.96 Å, 1 Li at 2.00 Å
O ×2 at 0.8991 0.5430 0.1454; neighbours 1 P at 1.62 Å, 1 V at 1.74 Å
O ×2 at 0.0513 0.8200 0.1556; neighbours 1 P at 1.52 Å, 1 Li at 2.01 Å, 1 V at 2.05 Å
O ×2 at 0.1168 0.1696 0.0924; neighbours 1 P at 1.51 Å, 1 V at 1.94 Å
O ×2 at 0.1965 0.5664 0.0946; neighbours 1 P at 1.50 Å, 1 Li at 1.91 Å
O ×2 at 0.4096 0.9429 0.1391; neighbours 1 P at 1.52 Å, 1 Li at 1.99 Å, 1 V at 1.99 Å
O ×2 at 0.5633 0.6653 0.1397; neighbours 1 P at 1.52 Å, 1 V at 2.03 Å, 1 Li at 2.15 Å
O ×2 at 0.6089 0.3164 0.1066; neighbours 1 P at 1.53 Å, 1 Li at 1.96 Å, 1 V at 2.03 Å
O ×2 at 0.6944 0.9318 0.0906; neighbours 1 H at 1.03 Å, 1 P at 1.56 Å, 2 Li at 1.99–2.37 Å
Volume 273.1 Å³ per formula unit, formation energy -65.52 eV per formula unit